## Relaxed crystal structures (computed, ±1.2 kcal/mol per atom)

### CsOsNO3
Space group Pnma (No. 62), 24 atoms in the conventional cell
Cell: a = 8.332 Å, b = 7.144 Å, c = 7.913 Å
Cs ×4 at 0.1364 0.7500 0.6586; neighbours 8 O at 3.06–3.25 Å, 4 N at 3.30–3.71 Å
Os ×4 at 0.3774 0.2500 0.6630; neighbours 1 N at 1.68 Å, 3 O at 1.75 Å
N ×4 at 0.2042 0.2500 0.5531; neighbours 1 Os at 1.68 Å, 4 Cs at 3.30–3.71 Å
O ×4 at 0.5349 0.2500 0.5176; neighbours 1 Os at 1.75 Å, 2 Cs at 3.07–3.18 Å
O ×8 at 0.3791 0.0497 0.7898; neighbours 1 Os at 1.75 Å, 3 Cs at 3.06–3.25 Å
Volume 117.8 Å³ per formula unit, formation energy -126 kcal/mol

### LaGaS3
Space group Pna2_1 (No. 33), 60 atoms in the conventional cell
Cell: a = 10.406 Å, b = 21.915 Å, c = 6.020 Å
La ×4 at 0.5238 0.2419 0.7312; neighbours 8 S at 2.82–3.22 Å
La ×4 at 0.7986 0.0579 0.7441; neighbours 8 S at 2.89–3.22 Å
La ×4 at 0.7451 0.9181 0.2351; neighbours 8 S at 2.87–3.47 Å
Ga ×4 at 0.7317 0.2322 0.2246; neighbours 4 S at 2.20–2.30 Å
Ga ×4 at 0.5270 0.0947 0.3416; neighbours 4 S at 2.26–2.32 Å
Ga ×4 at 0.5228 0.3731 0.1816; neighbours 4 S at 2.21–2.32 Å
S ×4 at 0.5273 0.1955 0.2232; neighbours 2 Ga at 2.27–2.32 Å, 2 La at 3.13–3.22 Å
S ×4 at 0.5328 0.1079 0.7234; neighbours 1 Ga at 2.32 Å, 3 La at 2.94–2.98 Å
S ×4 at 0.6715 0.9409 0.7611; neighbours 1 Ga at 2.26 Å, 3 La at 2.89–3.30 Å
S ×4 at 0.7149 0.0489 0.2574; neighbours 1 Ga at 2.26 Å, 3 La at 2.89–3.22 Å
S ×4 at 0.5353 0.4640 0.0091; neighbours 1 Ga at 2.25 Å, 3 La at 2.97–3.04 Å
S ×4 at 0.6868 0.3180 0.0190; neighbours 2 Ga at 2.30 Å, 2 La at 2.87–2.94 Å
S ×4 at 0.8558 0.1755 0.9978; neighbours 2 Ga at 2.25–2.32 Å, 2 La at 2.99–3.05 Å
S ×4 at 0.5102 0.3697 0.5472; neighbours 1 Ga at 2.21 Å, 3 La at 2.96–3.02 Å
S ×4 at 0.7726 0.2674 0.5591; neighbours 1 Ga at 2.20 Å, 3 La at 2.82–3.47 Å
Volume 114.4 Å³ per formula unit, formation energy -197 kcal/mol

### HgHC3NCl3
Space group P1 (No. 1), 36 atoms in the conventional cell
Cell: a = 7.701 Å, b = 9.818 Å, c = 10.820 Å, α = 73.48 °, β = 75.58 °, γ = 81.02 °
Hg ×1 at 0.8971 0.4069 0.0162; neighbours 3 Cl at 2.27–3.12 Å
Hg ×1 at 0.6217 0.9990 0.5050; neighbours 4 Cl at 2.27–3.16 Å
Hg ×1 at 0.8003 0.9344 0.0882; neighbours 1 C at 2.02 Å, 2 Cl at 2.31–3.20 Å
Hg ×1 at 0.1733 0.3660 0.6009; neighbours 1 C at 2.03 Å, 1 Cl at 2.29 Å
H ×1 at 0.1812 0.7951 0.1969; neighbours 1 N at 1.02 Å
H ×1 at 0.8734 0.6997 0.5139; neighbours 1 N at 1.02 Å
H ×1 at 0.5955 0.1268 0.8106; neighbours 1 N at 1.02 Å
H ×1 at 0.4000 0.6037 0.2901; neighbours 1 N at 1.02 Å
C ×1 at 0.2970 0.9421 0.0410; neighbours 2 C at 1.42–1.53 Å, 1 N at 1.43 Å
C ×1 at 0.6520 0.6484 0.4723; neighbours 1 N at 1.42 Å, 2 C at 1.42–1.51 Å
C ×1 at 0.6772 0.9442 0.9409; neighbours 1 C at 1.36 Å, 1 N at 1.47 Å, 1 Hg at 2.02 Å
C ×1 at 0.3941 0.4459 0.4685; neighbours 1 C at 1.35 Å, 1 N at 1.45 Å, 1 Hg at 2.03 Å
C ×1 at 0.2773 0.0364 0.1230; neighbours 2 C at 1.38–1.42 Å, 1 Cl at 1.67 Å
C ×1 at 0.5324 0.6835 0.5846; neighbours 2 C at 1.39–1.42 Å, 1 Cl at 1.69 Å
C ×1 at 0.5842 0.8503 0.9188; neighbours 2 C at 1.36–1.50 Å, 1 Cl at 1.69 Å
C ×1 at 0.5705 0.4124 0.4693; neighbours 2 C at 1.35–1.51 Å, 1 Cl at 1.70 Å
C ×1 at 0.3758 0.9188 0.1854; neighbours 1 C at 1.38 Å, 1 N at 1.52 Å
C ×1 at 0.6637 0.5930 0.6442; neighbours 1 C at 1.39 Å, 1 N at 1.50 Å
C ×1 at 0.4291 0.9622 0.9073; neighbours 1 N at 1.49 Å, 2 C at 1.50–1.53 Å, 1 Cl at 1.77 Å
C ×1 at 0.6105 0.5616 0.3905; neighbours 1 N at 1.49 Å, 2 C at 1.51 Å, 1 Cl at 1.77 Å
N ×1 at 0.3069 0.8099 0.1387; neighbours 1 H at 1.02 Å, 2 C at 1.43–1.52 Å
N ×1 at 0.8113 0.6118 0.5227; neighbours 1 H at 1.02 Å, 2 C at 1.42–1.50 Å
N ×1 at 0.5492 0.0685 0.9043; neighbours 1 H at 1.02 Å, 2 C at 1.47–1.49 Å
N ×1 at 0.4175 0.5892 0.3835; neighbours 1 H at 1.02 Å, 2 C at 1.45–1.49 Å
Cl ×1 at 0.5949 0.6726 0.9365; neighbours 1 C at 1.69 Å
Cl ×1 at 0.6958 0.2822 0.5588; neighbours 1 C at 1.70 Å, 1 Hg at 3.16 Å
Cl ×1 at 0.2541 0.2132 0.1029; neighbours 1 C at 1.67 Å
Cl ×1 at 0.3078 0.7179 0.6313; neighbours 1 C at 1.69 Å
Cl ×1 at 0.8614 0.9099 0.6025; neighbours 1 Hg at 2.29 Å
Cl ×1 at 0.6784 0.2555 0.1090; neighbours 2 Hg at 2.27–3.20 Å
Cl ×1 at 0.3710 0.0929 0.4245; neighbours 1 Hg at 2.27 Å
Cl ×1 at 0.1056 0.5674 0.9512; neighbours 1 Hg at 2.27 Å
Cl ×1 at 0.7711 0.5846 0.2390; neighbours 1 C at 1.77 Å
Cl ×1 at 0.3133 0.9986 0.7775; neighbours 1 C at 1.77 Å
Cl ×1 at 0.9496 0.2761 0.7764; neighbours 2 Hg at 2.29–3.12 Å
Cl ×1 at 0.9058 0.9194 0.2737; neighbours 2 Hg at 2.31–3.08 Å
Volume 189.1 Å³ per formula unit, formation energy 52 kcal/mol

### Mg3MnH7
Space group P6_3/mmc (No. 194), 22 atoms in the conventional cell
Cell: a = 4.637 Å, c = 10.167 Å
Mg ×2 at 0.0000 0.0000 0.7500; neighbours 6 H at 2.06 Å
Mg ×4 at 0.6667 0.3333 0.9341; neighbours 10 H at 1.87–2.34 Å
Mn ×2 at 0.0000 0.0000 0.0000; neighbours 6 H at 1.63 Å
H ×12 at 0.8361 0.6722 0.4062; neighbours 1 Mn at 1.63 Å, 4 Mg at 2.06–2.34 Å
H ×2 at 0.6667 0.3333 0.7500; neighbours 2 Mg at 1.87 Å
Volume 94.7 Å³ per formula unit, formation energy -67 kcal/mol
Same arrangement of atoms: Mg3TcH7, Mg3ReH7

### Rb2CdI4
Space group P2_1/m (No. 11), 14 atoms in the conventional cell
Cell: a = 8.038 Å, b = 8.147 Å, c = 9.897 Å, β = 108.29 °
Rb ×2 at 0.7243 0.2500 0.0551; neighbours 8 I at 3.62–4.31 Å
Rb ×2 at 0.7566 0.2500 0.5665; neighbours 8 I at 3.63–4.25 Å
Cd ×2 at 0.2800 0.2500 0.2000; neighbours 4 I at 2.76–2.78 Å
I ×2 at 0.0923 0.2500 0.9129; neighbours 1 Cd at 2.77 Å, 4 Rb at 3.64–4.31 Å
I ×4 at 0.4852 0.0105 0.7386; neighbours 1 Cd at 2.78 Å, 4 Rb at 3.68–3.71 Å
I ×2 at 0.0846 0.2500 0.3848; neighbours 1 Cd at 2.76 Å, 4 Rb at 3.62–4.25 Å
Volume 307.7 Å³ per formula unit, formation energy -210 kcal/mol

### Li2CrV2O6
Space group C2/m (No. 12), 66 atoms in the conventional cell
Cell: a = 12.602 Å, b = 8.688 Å, c = 5.920 Å, β = 104.43 °
Li ×8 at 0.1658 0.8306 0.8385; neighbours 6 O at 2.10–2.19 Å
Li ×4 at 0.0000 0.6727 0.5000; neighbours 6 O at 2.09–2.18 Å
V ×4 at 0.1665 0.5000 0.3276; neighbours 6 O at 1.87–2.00 Å, 2 V at 2.86 Å
V ×8 at 0.6679 0.3402 0.3343; neighbours 6 O at 1.95–2.02 Å, 2 V at 2.78–2.86 Å
Cr ×4 at 0.0000 0.6661 0.0000; neighbours 6 O at 1.95–2.01 Å
Cr ×2 at 0.5000 0.5000 0.0000; neighbours 6 O at 1.96–1.99 Å
O ×4 at 0.9865 0.5000 0.7593; neighbours 1 V at 1.87 Å, 2 Cr at 2.01 Å, 2 Li at 2.18 Å
O ×8 at 0.8297 0.3296 0.4441; neighbours 3 V at 1.97–2.00 Å, 2 Li at 2.09–2.19 Å
O ×8 at 0.8372 0.3286 0.8940; neighbours 2 V at 1.98 Å, 1 Cr at 1.99 Å, 2 Li at 2.10 Å
O ×4 at 0.6791 0.5000 0.5869; neighbours 3 V at 1.88–2.02 Å, 2 Li at 2.13 Å
O ×4 at 0.6606 0.5000 0.0986; neighbours 2 V at 1.95 Å, 1 Cr at 1.96 Å, 2 Li at 2.14 Å
O ×8 at 0.9938 0.8298 0.7715; neighbours 2 Cr at 1.95–1.99 Å, 1 V at 1.98 Å, 2 Li at 2.10–2.13 Å
Volume 104.6 Å³ per formula unit, formation energy -617 kcal/mol

---

## Isostructural L2OsCu, L = Dy, Er, Tm and Lu, Fm-3m (No. 225) (±5 kJ/mol per atom)

compound  a (Å)  energy of formation (kJ/mol)
Dy2OsCu   6.800  −94
Er2OsCu   6.747  −109
Tm2OsCu   6.721  −112
Lu2OsCu   6.670  −115